Polymorphs of Sr3La4O9 (computed, machine-learned potential, ±7 meV/atom)

1) P1, 301.0 Å³ per formula unit, energy above the lowest 111 meV/atom; a = 7.524 Å, b = 9.463 Å, c = 9.645 Å, α = 70.0 °, β = 70.4 °, γ = 76.3 °
   Sr: 5 to 6 O at 2.36–2.86 Å
   La: 4 to 6 O at 2.27–2.97 Å
   O: 0 to 4 Sr at 2.36–2.86 Å, 1 to 4 La at 2.27–2.97 Å
2) P1, 303.4 Å³ per formula unit, energy above the lowest 144 meV/atom; a = 7.239 Å, b = 9.463 Å, c = 9.808 Å, α = 77.1 °, β = 75.7 °, γ = 70.6 °
   Sr: 5 to 6 O at 2.30–3.35 Å
   La: 5 to 6 O at 2.28–3.14 Å
   O: 1 to 5 La at 2.28–3.14 Å, 0 to 3 Sr at 2.30–3.35 Å
3) R3, 294.7 Å³ per formula unit, energy above the lowest 85 meV/atom; a = 6.176 Å, c = 26.767 Å
   Sr: 6 O at 2.42–2.95 Å
   La: 6 O at 2.31–2.79 Å
   O: 2 to 3 La at 2.31–2.79 Å, 1 to 3 Sr at 2.42–2.95 Å
4) Cc, 257.0 Å³ per formula unit, energy above the lowest 0 meV/atom; a = 11.687 Å, b = 7.281 Å, c = 13.324 Å, β = 115.0 °
   Sr: 7 O at 2.45–2.86 Å
   La: 6 to 8 O at 2.32–3.02 Å
   O: 2 to 4 La at 2.32–3.02 Å, 1 to 3 Sr at 2.45–2.86 Å

* * *

Crystal structure (±0.03 eV per atom)

Sr4LaMn5O15
Space group C2/m (No. 12), 50 atoms in the conventional cell
Cell: a = 16.157 Å, b = 5.384 Å, c = 6.594 Å, β = 105.79 °
Sr ×4; neighbours 12 O at 2.69–2.73 Å
Sr ×4; neighbours 12 O at 2.67–2.74 Å
La ×2; neighbours 12 O at 2.64–2.69 Å
Mn ×2; neighbours 6 O at 1.90 Å
Mn ×4; neighbours 6 O at 1.89–1.92 Å
Mn ×4; neighbours 6 O at 1.89–1.92 Å
O ×2; neighbours 2 Mn at 1.92 Å, 2 La at 2.69 Å, 2 Sr at 2.71 Å
O ×4; neighbours 2 Mn at 1.89 Å, 4 Sr at 2.68 Å
O ×4; neighbours 2 Mn at 1.90 Å, 1 La at 2.66 Å, 3 Sr at 2.69–2.73 Å
O ×4; neighbours 2 Mn at 1.89 Å, 4 Sr at 2.67–2.70 Å
O ×8; neighbours 2 Mn at 1.90–1.92 Å, 1 La at 2.64 Å, 3 Sr at 2.69–2.74 Å
O ×8; neighbours 2 Mn at 1.90 Å, 1 La at 2.65 Å, 3 Sr at 2.69–2.73 Å
Volume 276.0 Å³ per formula unit, formation energy -66.23 eV per formula unit

* * *

Polymorphs of SrLa2Mn3O9 (±7 meV/atom)

A) P-3c1, 172.1 Å³ per formula unit, relative energy 0 meV/atom; a = 5.478 Å, c = 13.244 Å
   Sr: 12 O at 2.54–2.94 Å
   La: 12 O at 2.48–3.00 Å
   Mn: 6 O at 1.94–1.95 Å
   O: 2 Mn at 1.94–1.95 Å, 2 to 3 La at 2.48–3.00 Å, 1 to 2 Sr at 2.54–2.94 Å

B) P-3m1, 171.2 Å³ per formula unit, relative energy 11 meV/atom; a = 5.447 Å, c = 6.665 Å
   Sr: 12 O at 2.72–2.77 Å
   La: 12 O at 2.69–2.72 Å
   Mn: 6 O at 1.92 Å
   O: 2 Mn at 1.92 Å, 2 to 3 La at 2.69–2.72 Å, 1 to 2 Sr at 2.72–2.77 Å

C) C2/m, 172.0 Å³ per formula unit, relative energy 2 meV/atom; a = 9.441 Å, b = 5.440 Å, c = 13.395 Å, β = 90.7 °
   Sr: 12 O at 2.51–3.07 Å
   La: 12 O at 2.45–3.02 Å
   Mn: 6 O at 1.93–1.96 Å
   O: 2 Mn at 1.93–1.96 Å, 2 to 3 La at 2.45–3.02 Å, 1 to 2 Sr at 2.51–3.07 Å

* * *

Polymorphs of Sr3LaMn4O12 (±3 kcal/mol)

a) P2, 221.9 Å³ per formula unit, energy above the lowest 0.1 kcal/mol
   Sr: 12 O at 2.58–2.87 Å
   La: 12 O at 2.54–2.86 Å
   Mn: 6 O at 1.90–1.93 Å
   O: 2 Mn at 1.90–1.93 Å, 2 to 4 Sr at 2.58–2.87 Å, 0 to 2 La at 2.54–2.86 Å
b) Im-3m, 221.8 Å³ per formula unit, energy above the lowest 0.0 kcal/mol
   Sr: 12 O at 2.70–2.73 Å
   La: 12 O at 2.66 Å
   Mn: 6 O at 1.91 Å
   O: 2 Mn at 1.91 Å, 1 La at 2.66 Å, 3 Sr at 2.70–2.73 Å

* * *

Sr3LaQ9, Q = Cl, Br and I, space group Pc (No. 7) (±3 kJ/mol per atom)

| compound | a (Å) | b (Å) | c (Å) | β (°) | volume per formula unit (Å³) | Q–La distance (Å) | formation energy (kJ/mol) |
| --- | --- | --- | --- | --- | --- | --- | --- |
| Sr3LaCl9 | 7.244 | 6.777 | 28.379 | 91.7 | 348.1 | 2.80 | −3574 |
| Sr3LaBr9 | 7.667 | 7.102 | 30.015 | 91.9 | 408.4 | 2.95 | −3002 |
| Sr3LaI9 | 8.279 | 7.601 | 32.481 | 91.8 | 510.8 | 3.16 | −2353 |

* * *

Polymorphs of SrCoLaO4 (±1.1 kcal/mol)

A) I4mm, 87.8 Å³ per formula unit, relative energy 0.0 kcal/mol
   Sr: 9 O at 2.46–2.69 Å
   La: 9 O at 2.41–2.69 Å
   Co: 6 O at 1.90–2.03 Å
   O: 2 Co at 1.90 Å, 2 La at 2.50 Å, 2 Sr at 2.61 Å
   O: 1 Co at 2.03 Å, 1 Sr at 2.46 Å, 4 La at 2.69 Å
   O: 1 Co at 1.95 Å, 1 La at 2.41 Å, 4 Sr at 2.69 Å
B) Cmcm, 87.8 Å³ per formula unit, relative energy 1.1 kcal/mol
   Sr: 9 O at 2.45–2.69 Å
   La: 9 O at 2.43–2.71 Å
   Co: 6 O at 1.89–2.04 Å
   O: 1 Co at 2.04 Å, 3 La at 2.43–2.71 Å, 2 Sr at 2.69 Å
   O: 1 Co at 1.93 Å, 3 Sr at 2.45–2.68 Å, 2 La at 2.69 Å
   O: 2 Co at 1.89 Å, 2 La at 2.52 Å, 2 Sr at 2.58 Å

* * *

Polymorphs of Sr2Mg4La14Fe12O45 (±12 kcal/mol)

A) P1, 960.8 Å³ per formula unit, energy above the lowest 12.0 kcal/mol; a = 5.548 Å, b = 7.779 Å, c = 22.265 Å, α = 90.1 °, β = 90.1 °, γ = 90.0 °
   Sr: 10 to 11 O at 2.44–3.23 Å
   La: 10 to 12 O at 2.33–3.38 Å
   Mg: 5 O at 1.89–2.04 Å
   Fe: 5 to 6 O at 1.84–2.11 Å
   O: 0 to 2 Fe at 1.84–2.11 Å, 2 to 4 La at 2.33–3.38 Å, 0 to 2 Sr at 2.44–3.23 Å, 0 to 2 Mg at 1.89–2.04 Å
B) P1, 959.6 Å³ per formula unit, energy above the lowest 0.0 kcal/mol; a = 5.558 Å, b = 5.569 Å, c = 31.007 Å, α = 90.2 °, β = 90.1 °, γ = 90.1 °
   Sr: 12 O at 2.53–3.30 Å
   La: 10 to 12 O at 2.33–3.38 Å
   Mg: 5 O at 1.90–2.03 Å
   Fe: 5 to 6 O at 1.82–2.18 Å
   O: 1 to 2 Fe at 1.82–2.18 Å, 2 to 4 La at 2.33–3.38 Å, 0 to 1 Mg at 1.90–2.03 Å, 0 to 2 Sr at 2.53–3.30 Å

* * *

SrLaR5, R = Cl, Br and I, space group P2_1/m (No. 11) (±0.03 eV per atom)

compound  a (Å)  b (Å)  c (Å)   β (°)  R–Sr distance (Å)  formation energy from the elements (eV per formula unit)
SrLaCl5   7.120  4.258  12.980  92.3   2.84               -19.13
SrLaBr5   7.614  4.358  13.741  92.5   2.99               -16.02
SrLaI5    8.329  4.539  14.924  92.4   3.23               -12.52

* * *

Polymorphs of SrNiLaO4 (±7 meV/atom)

A) Cmcm, 89.3 Å³ per formula unit, energy above the lowest 2 meV/atom; a = 5.391 Å, b = 12.259 Å, c = 5.404 Å
   Sr (0.000, 0.607, 0.250): 9 O at 2.44–2.71 Å
   La (0.500, 0.615, 0.750): 9 O at 2.41–2.73 Å
   Ni (0.000, 0.750, 0.750): 6 O at 1.91–2.06 Å
   O (0.000, 0.918, 0.750): 1 Ni at 2.06 Å, 3 La at 2.41–2.73 Å, 2 Sr at 2.71 Å
   O (0.500, 0.909, 0.250): 1 Ni at 1.95 Å, 3 Sr at 2.44–2.71 Å, 2 La at 2.71 Å
   O (0.750, 0.750, 0.500): 2 Ni at 1.91 Å, 2 La at 2.53 Å, 2 Sr at 2.59 Å

B) I4mm, 89.4 Å³ per formula unit, energy above the lowest 0 meV/atom; a = 3.821 Å, c = 12.244 Å
   Sr (0.000, 0.000, 0.639): 9 O at 2.45–2.72 Å
   La (0.500, 0.500, 0.861): 9 O at 2.38–2.71 Å
   Ni (0.500, 0.500, 0.503): 6 O at 1.91–2.01 Å
   O (0.000, 0.000, 0.840): 1 Ni at 2.01 Å, 1 Sr at 2.45 Å, 4 La at 2.71 Å
   O (0.500, 0.500, 0.667): 1 Ni at 2.00 Å, 1 La at 2.38 Å, 4 Sr at 2.72 Å
   O (0.000, 0.500, 0.995): 2 Ni at 1.91 Å, 2 La at 2.52 Å, 2 Sr at 2.60 Å

* * *

Polymorphs of SrMg14La (±10 kJ/mol)

a) P-6m2, 413.2 Å³ per formula unit, relative energy 84.6 kJ/mol; a = 6.768 Å, c = 10.418 Å
   Sr (0.000, 0.000, 0.500): 12 Mg at 3.34–3.38 Å
   La (0.000, 0.000, 0.000): 12 Mg at 3.29–3.38 Å
   Mg (0.011, 0.505, 0.000): 10 Mg at 3.18–3.50 Å, 2 La at 3.38 Å
   Mg (0.012, 0.506, 0.500): 10 Mg at 3.23–3.51 Å, 2 Sr at 3.38 Å
   Mg (0.175, 0.825, 0.247): 8 Mg at 3.18–3.39 Å, 1 La at 3.29 Å, 1 Sr at 3.34 Å
   Mg (0.667, 0.333, 0.248): 12 Mg at 3.28–3.39 Å

b) P-4m2, 404.6 Å³ per formula unit, relative energy 0.0 kJ/mol; a = 7.177 Å, c = 7.856 Å
   Sr (0.000, 0.000, 0.500): 14 Mg at 3.37–3.93 Å
   La (0.500, 0.500, 0.500): 14 Mg at 3.33–3.93 Å
   Mg (0.500, 0.500, 0.000): 8 Mg at 3.08 Å, 2 La at 3.93 Å
   Mg (0.000, 0.000, 0.000): 8 Mg at 3.12 Å, 2 Sr at 3.93 Å
   Mg (0.500, 0.000, 0.524): 9 Mg at 3.23–3.45 Å, 2 La at 3.59 Å, 2 Sr at 3.59 Å
   Mg (0.500, 0.000, 0.934): 9 Mg at 3.08–3.23 Å
   Mg (0.225, 0.280, 0.777): 8 Mg at 3.08–3.45 Å, 1 La at 3.33 Å, 1 Sr at 3.37 Å